# Crystal structure (calculated, machine-learned potential, ±0.05 eV per atom)

### Mn5Ge2
Space group P6_3cm (No. 185), 42 atoms in the conventional cell
Cell: a = 7.193 Å, c = 13.105 Å
Mn ×6 at 0.3105 0.0000 0.3912; neighbours 4 Ge at 2.43–2.53 Å, 8 Mn at 2.68–2.85 Å
Mn ×6 at 0.3698 0.3698 0.4990; neighbours 4 Ge at 2.56–2.70 Å, 9 Mn at 2.68–2.97 Å
Mn ×2 at 0.0000 0.0000 0.2698; neighbours 4 Ge at 2.52–2.55 Å, 9 Mn at 2.63–2.93 Å
Mn ×6 at 0.0000 0.7437 0.0960; neighbours 4 Ge at 2.52–3.29 Å, 10 Mn at 2.68–3.19 Å
Mn ×6 at 0.3637 0.3637 0.2915; neighbours 5 Ge at 2.54–2.77 Å, 8 Mn at 2.63–3.18 Å
Mn ×4 at 0.6667 0.3333 0.6240; neighbours 4 Ge at 2.61–2.81 Å, 9 Mn at 2.74–3.18 Å
Ge ×4 at 0.6667 0.3333 0.9094; neighbours 10 Mn at 2.50–2.81 Å
Ge ×2 at 0.0000 0.0000 0.4643; neighbours 10 Mn at 2.43–2.70 Å
Ge ×6 at 0.3261 0.0000 0.1987; neighbours 11 Mn at 2.52–3.29 Å
Volume 97.9 Å³ per formula unit, formation energy -0.68 eV per formula unit
Same arrangement of atoms: Co5As2

# Crystal structures (±0.05 eV/atom)

### MnVO4
Space group C2/c (No. 15), 24 atoms in the conventional cell
Cell: a = 5.608 Å, b = 8.131 Å, c = 6.274 Å, β = 94.61 °
Mn ×4 at 0.5000 0.5000 0.0000
V ×4 at 0.0000 0.3550 0.2500
O ×8 at 0.9963 0.7656 0.9651
O ×8 at 0.7389 0.5221 0.7330
Volume 71.3 Å³ per formula unit, formation energy -2.217 eV/atom

### Ca3SnS5
Space group P2_1/c (No. 14), 36 atoms in the conventional cell
Cell: a = 7.748 Å, b = 14.498 Å, c = 11.581 Å, β = 131.94 °
Ca ×4 at 0.8903 0.2322 0.8754
Ca ×4 at 0.6385 0.7670 0.1248
Ca ×4 at 0.6666 0.5424 0.9164
Sn ×4 at 0.9297 0.0597 0.1806
S ×4 at 0.3381 0.4231 0.8471
S ×4 at 0.1435 0.5778 0.1517
S ×4 at 0.7902 0.9206 0.0417
S ×4 at 0.4032 0.2196 0.6525
S ×4 at 0.8490 0.2214 0.0987
Volume 241.9 Å³ per formula unit, formation energy -1.610 eV/atom

### Sr2MgCrO4
Space group Pm (No. 6), 8 atoms in the conventional cell
Cell: a = 3.421 Å, b = 3.988 Å, c = 7.891 Å, β = 90.64 °
Sr ×1 at 0.8814 0.5000 0.3351
Sr ×1 at 0.3750 0.0000 0.6592
Mg ×1 at 0.3700 0.0000 0.0885
Cr ×1 at 0.8416 0.5000 0.9052
O ×1 at 0.8987 0.5000 0.6485
O ×1 at 0.3728 0.0000 0.3473
O ×1 at 0.8652 0.0000 0.9337
O ×1 at 0.3953 0.5000 0.0824
Volume 107.6 Å³ per formula unit, formation energy -2.718 eV/atom

### MgCo2Mo2O8
Space group P1 (No. 1), 13 atoms in the conventional cell
Cell: a = 4.961 Å, b = 5.084 Å, c = 5.863 Å, α = 81.21 °, β = 87.83 °, γ = 85.22 °
Mg ×1 at 0.7829 0.0337 0.5919
Co ×1 at 0.1845 0.4587 0.3040
Co ×1 at 0.8199 0.5261 0.7199
Mo ×1 at 0.2788 0.0117 0.8764
Mo ×1 at 0.6994 0.9776 0.1346
O ×1 at 0.4517 0.7948 0.6982
O ×1 at 0.0873 0.2560 0.6121
O ×1 at 0.5714 0.2103 0.3151
O ×1 at 0.8824 0.7412 0.3921
O ×1 at 0.9299 0.8072 0.8947
O ×1 at 0.5855 0.2391 0.8457
O ×1 at 0.0632 0.1985 0.0937
O ×1 at 0.4131 0.7451 0.1526
Volume 145.6 Å³ per formula unit, formation energy -1.848 eV/atom

### Tb4Ir
Space group Fd-3m (No. 227), 40 atoms in the conventional cell, origin choice 2
Cell: a = 10.805 Å
Tb ×32 at 0.2632 0.2632 0.2632
Ir ×8 at 0.8750 0.3750 0.3750
Volume 157.7 Å³ per formula unit, formation energy 0.192 eV/atom
Same arrangement of atoms: Yb4Co, Lu4Co, Tm4Al, Ho4Rh

### Sm3SiS6Cl
Space group P2_1 (No. 4), 22 atoms in the conventional cell
Cell: a = 9.808 Å, b = 5.637 Å, c = 9.907 Å, β = 118.52 °
Sm ×2 at 0.1356 0.2470 0.8631
Sm ×2 at 0.6468 0.2492 0.2650
Sm ×2 at 0.2268 0.2473 0.3773
Si ×2 at 0.6613 0.3325 0.8289
S ×2 at 0.6656 0.9622 0.8294
S ×2 at 0.4191 0.9817 0.0245
S ×2 at 0.4767 0.9808 0.3945
S ×2 at 0.1140 0.9778 0.0965
S ×2 at 0.0907 0.7310 0.7624
S ×2 at 0.7436 0.7272 0.3347
Cl ×2 at 0.1573 0.7269 0.4136
Volume 240.7 Å³ per formula unit, formation energy -2.001 eV/atom